Crystal structures (calculated, machine-learned potential, ±0.05 eV/atom)

CeIr2RhB2
Space group Cmmm (No. 65), 12 atoms in the conventional cell
Cell: a = 5.456 Å, b = 9.457 Å, c = 3.121 Å
Ce ×2 at 0.0000 0.0000 0.5000; neighbours 2 Ce at 3.12 Å, 4 Rh at 3.14 Å, 8 Ir at 3.14 Å, 6 B at 3.15 Å
B ×4 at 0.0000 0.3331 0.5000; neighbours 4 Ir at 2.22 Å, 2 Rh at 2.22 Å, 3 Ce at 3.15 Å
Ir ×4 at 0.7500 0.2500 0.0000; neighbours 4 B at 2.22 Å, 4 Ir at 2.73–3.12 Å, 2 Rh at 2.73 Å, 4 Ce at 3.14 Å
Rh ×2 at 0.5000 0.0000 0.0000; neighbours 4 B at 2.22 Å, 4 Ir at 2.73 Å, 2 Rh at 3.12 Å, 4 Ce at 3.14 Å
Volume 80.5 Å³ per formula unit, formation energy -0.686 eV/atom

LiV2P3O10
Space group P2_1/m (No. 11), 32 atoms in the conventional cell
Cell: a = 4.628 Å, b = 8.474 Å, c = 9.039 Å, β = 97.23 °
Li ×2 at 0.0000 0.0000 0.5000; neighbours 4 O at 1.98–2.10 Å
V ×4 at 0.0304 0.0720 0.8361; neighbours 6 O at 2.11–2.17 Å
P ×2 at 0.3330 0.2500 0.3229; neighbours 4 O at 1.49–1.59 Å
P ×2 at 0.4031 0.7500 0.9617; neighbours 4 O at 1.52–1.59 Å
P ×2 at 0.5430 0.7500 0.3602; neighbours 4 O at 1.51–1.62 Å
O ×4 at 0.1627 0.1001 0.3143; neighbours 1 P at 1.49 Å, 1 Li at 2.10 Å, 1 V at 2.11 Å
O ×2 at 0.2470 0.7500 0.2665; neighbours 1 P at 1.52 Å, 2 V at 2.12 Å
O ×4 at 0.2357 0.6001 0.9848; neighbours 1 P at 1.52 Å, 2 V at 2.12–2.17 Å
O ×2 at 0.2935 0.2500 0.9526; neighbours 1 P at 1.52 Å, 2 V at 2.13 Å
O ×4 at 0.2834 0.1010 0.6543; neighbours 1 P at 1.51 Å, 1 Li at 1.98 Å, 1 V at 2.15 Å
O ×2 at 0.5509 0.2500 0.4732; neighbours 2 P at 1.59–1.62 Å
O ×2 at 0.4340 0.7500 0.7882; neighbours 2 P at 1.56–1.59 Å
Volume 175.8 Å³ per formula unit, formation energy -2.525 eV/atom

LiFePO4
Space group P-1 (No. 2), 14 atoms in the conventional cell
Cell: a = 5.261 Å, b = 5.359 Å, c = 6.063 Å, α = 105.43 °, β = 105.34 °, γ = 101.58 °
Li ×2 at 0.7166 0.3974 0.7712; neighbours 5 O at 2.02–2.26 Å
Fe ×1 at 0.0000 0.0000 0.5000; neighbours 4 O at 1.97–1.99 Å
Fe ×1 at 0.0000 0.0000 0.0000; neighbours 4 O at 1.92–2.04 Å
P ×2 at 0.6677 0.3557 0.2545; neighbours 4 O at 1.53–1.55 Å
O ×2 at 0.8508 0.3221 0.0927; neighbours 1 P at 1.55 Å, 1 Fe at 2.04 Å, 2 Li at 2.07–2.26 Å
O ×2 at 0.7049 0.6560 0.3806; neighbours 1 P at 1.53 Å, 1 Fe at 1.97 Å, 1 Li at 2.09 Å
O ×2 at 0.7340 0.2125 0.4413; neighbours 1 P at 1.53 Å, 1 Fe at 1.99 Å, 1 Li at 2.02 Å
O ×2 at 0.6379 0.7538 0.9025; neighbours 1 P at 1.53 Å, 1 Fe at 1.92 Å, 1 Li at 2.03 Å
Volume 76.0 Å³ per formula unit, formation energy -2.283 eV/atom

LiScSi2O6
Space group P2_1/c (No. 14), 40 atoms in the conventional cell
Cell: a = 9.324 Å, b = 8.952 Å, c = 5.339 Å, β = 102.15 °
Li ×4 at 0.7509 0.5035 0.4959; neighbours 4 O at 2.04–2.06 Å
Sc ×4 at 0.7498 0.6445 0.9955; neighbours 6 O at 2.00–2.21 Å
Si ×4 at 0.0505 0.8367 0.2684; neighbours 4 O at 1.60–1.64 Å
Si ×4 at 0.5506 0.1636 0.2769; neighbours 4 O at 1.60–1.64 Å
O ×4 at 0.3764 0.5030 0.2350; neighbours 1 Si at 1.60 Å, 1 Sc at 2.01 Å, 1 Li at 2.05 Å
O ×4 at 0.1067 0.7549 0.5441; neighbours 2 Si at 1.63 Å
O ×4 at 0.3959 0.7687 0.4349; neighbours 2 Si at 1.63 Å
O ×4 at 0.8712 0.8325 0.2088; neighbours 1 Si at 1.64 Å, 1 Li at 2.04 Å, 2 Sc at 2.10–2.21 Å
O ×4 at 0.6289 0.8336 0.7832; neighbours 1 Si at 1.64 Å, 1 Li at 2.04 Å, 2 Sc at 2.10–2.21 Å
O ×4 at 0.8793 0.4998 0.2248; neighbours 1 Si at 1.60 Å, 1 Sc at 2.00 Å, 1 Li at 2.06 Å
Volume 108.9 Å³ per formula unit, formation energy -3.321 eV/atom